## Relaxed crystal structures (calculated, ±3 kJ/mol per atom)

### LiZr2As3O12
Space group R-3c (No. 167), 108 atoms in the conventional cell
Cell: a = 9.156 Å, c = 22.021 Å
Li ×6 at 0.3333 0.6667 0.6667; neighbours 6 O at 2.31 Å
Zr ×12 at 0.3333 0.6667 0.5263; neighbours 6 O at 2.03–2.11 Å
As ×18 at 0.2950 0.0000 0.7500; neighbours 4 O at 1.67 Å
O ×36 at 0.5194 0.6618 0.4781; neighbours 1 As at 1.67 Å, 1 Zr at 2.03 Å
O ×36 at 0.3516 0.5044 0.5898; neighbours 1 As at 1.67 Å, 1 Zr at 2.11 Å, 1 Li at 2.31 Å
Volume 266.5 Å³ per formula unit, formation energy -4094 kJ/mol
Same arrangement of atoms: NiFe2P3O12, NaTi2P3O12, NaSn2P3O12, LiTi2P3O12

### Li3AsS3
Space group Pna2_1 (No. 33), 28 atoms in the conventional cell
Cell: a = 7.965 Å, b = 6.602 Å, c = 9.761 Å
Li ×4 at 0.7518 0.6181 0.8885; neighbours 4 S at 2.39–2.54 Å
Li ×4 at 0.0802 0.8521 0.1895; neighbours 4 S at 2.41–2.47 Å
Li ×4 at 0.5669 0.9513 0.7196; neighbours 5 S at 2.45–2.72 Å
As ×4 at 0.7519 0.5994 0.5009; neighbours 3 S at 2.24–2.26 Å
S ×4 at 0.6594 0.2926 0.1754; neighbours 1 As at 2.24 Å, 4 Li at 2.43–2.48 Å
S ×4 at 0.3166 0.7171 0.3144; neighbours 1 As at 2.25 Å, 4 Li at 2.39–2.55 Å
S ×4 at 0.5438 0.8611 0.9910; neighbours 1 As at 2.26 Å, 5 Li at 2.41–2.72 Å
Volume 128.3 Å³ per formula unit, formation energy -733 kJ/mol

### LiAsS2
Space group Cc (No. 9), 16 atoms in the conventional cell
Cell: a = 11.820 Å, b = 5.350 Å, c = 5.309 Å, β = 113.25 °
Li ×4 at 0.0014 0.7630 0.0005; neighbours 6 S at 2.63–2.84 Å
As ×4 at 0.2216 0.7214 0.6827; neighbours 3 S at 2.18–2.32 Å
S ×4 at 0.0208 0.7384 0.5240; neighbours 1 As at 2.18 Å, 4 Li at 2.63–2.70 Å
S ×4 at 0.2598 0.6995 0.2865; neighbours 2 As at 2.32 Å, 2 Li at 2.63–2.84 Å
Volume 77.1 Å³ per formula unit, formation energy -281 kJ/mol

### LiAsSe2
Space group Pm (No. 6), 4 atoms in the conventional cell
Cell: a = 3.970 Å, b = 3.747 Å, c = 5.682 Å, β = 94.53 °
Li ×1 at 0.0112 0.0000 0.4957; neighbours 6 Se at 2.71–2.97 Å
As ×1 at 0.4434 0.5000 0.0596; neighbours 3 Se at 2.33–2.51 Å
Se ×1 at 0.0305 0.0000 0.9749; neighbours 2 As at 2.51 Å, 2 Li at 2.72–2.97 Å
Se ×1 at 0.5148 0.5000 0.4698; neighbours 1 As at 2.33 Å, 4 Li at 2.71–2.75 Å
Volume 84.3 Å³ per formula unit, formation energy -249 kJ/mol